# Crystal structures (calculated, ±5 kJ/mol per atom)

KYMo2O8
Space group Pbcn (No. 60), 48 atoms in the conventional cell
Cell: a = 5.063 Å, b = 18.083 Å, c = 7.892 Å
K ×4 at 0.5000 0.2282 0.7500; neighbours 8 O at 2.67–3.37 Å
Y ×4 at 0.0000 0.4945 0.7500; neighbours 8 O at 2.28–2.48 Å
Mo ×8 at 0.9792 0.1016 0.5157; neighbours 6 O at 1.72–2.71 Å
O ×8 at 0.1101 0.1892 0.5215; neighbours 1 Mo at 1.72 Å, 2 K at 2.67–2.76 Å
O ×8 at 0.2492 0.0336 0.4952; neighbours 2 Mo at 1.85–2.71 Å, 2 Y at 2.37–2.48 Å
O ×8 at 0.7698 0.8991 0.8373; neighbours 1 Mo at 1.76 Å, 1 Y at 2.31 Å, 1 K at 3.37 Å
O ×8 at 0.7585 0.9055 0.1919; neighbours 2 Mo at 1.79–2.67 Å, 1 Y at 2.28 Å, 1 K at 2.79 Å
Volume 180.6 Å³ per formula unit, formation energy -2981 kJ/mol

---

MgMo2O4
Space group Imm2 (No. 44), 28 atoms in the conventional cell
Cell: a = 5.611 Å, b = 5.954 Å, c = 9.405 Å
Mg ×4 at 0.0000 0.2462 0.5035; neighbours 6 O at 2.06–2.10 Å
Mo ×2 at 0.5000 0.5000 0.6182; neighbours 4 O at 2.00–2.02 Å
Mo ×2 at 0.5000 0.0000 0.3726; neighbours 4 O at 1.99–2.06 Å
Mo ×4 at 0.2831 0.0000 0.7492; neighbours 6 O at 2.08–2.16 Å, 1 Mo at 2.43 Å
O ×4 at 0.2547 0.0000 0.5253; neighbours 2 Mo at 1.99–2.11 Å, 2 Mg at 2.06 Å
O ×4 at 0.0000 0.2432 0.7258; neighbours 3 Mo at 2.06–2.16 Å, 1 Mg at 2.09 Å
O ×4 at 0.0000 0.7783 0.2812; neighbours 3 Mo at 2.02–2.08 Å, 1 Mg at 2.10 Å
O ×4 at 0.2456 0.5000 0.4696; neighbours 2 Mo at 2.00–2.08 Å, 2 Mg at 2.07 Å
Volume 78.6 Å³ per formula unit, formation energy -1232 kJ/mol

---

GdZrRu2
Space group Fm-3m (No. 225), 16 atoms in the conventional cell
Cell: a = 6.639 Å
Gd ×4 at 0.5000 0.0000 0.0000; neighbours 8 Ru at 2.87 Å, 6 Zr at 3.32 Å, 12 Gd at 4.69 Å
Zr ×4 at 0.0000 0.5000 0.5000; neighbours 8 Ru at 2.87 Å, 6 Gd at 3.32 Å
Ru ×8 at 0.7500 0.7500 0.2500; neighbours 4 Zr at 2.87 Å, 4 Gd at 2.87 Å, 6 Ru at 3.32 Å
Volume 73.1 Å³ per formula unit, formation energy -159 kJ/mol

---

CoAlNF6
Space group Imma (No. 74), 36 atoms in the conventional cell
Cell: a = 6.864 Å, b = 7.080 Å, c = 9.885 Å
Al ×4 at 0.2500 0.7500 0.2500; neighbours 6 F at 1.80 Å
Co ×4 at 0.5000 0.5000 0.0000; neighbours 6 F at 1.90 Å
N ×4 at 0.0000 0.7500 0.8794
F ×4 at 0.5000 0.2500 0.0695; neighbours 2 Co at 1.90 Å
F ×4 at 0.0000 0.7500 0.1965; neighbours 2 Al at 1.80 Å
F ×16 at 0.6950 0.4297 0.8729; neighbours 1 Al at 1.80 Å, 1 Co at 1.90 Å
Volume 120.1 Å³ per formula unit, formation energy -1816 kJ/mol


# Crystal structures (±0.05 eV per atom)

PrCu2In
Space group Fm-3m (No. 225), 16 atoms in the conventional cell
Cell: a = 6.717 Å
Pr ×4 at 0.0000 0.0000 0.0000; neighbours 8 Cu at 2.91 Å, 6 In at 3.36 Å, 12 Pr at 4.75 Å
In ×4 at 0.5000 0.0000 0.0000; neighbours 8 Cu at 2.91 Å, 6 Pr at 3.36 Å
Cu ×8 at 0.7500 0.2500 0.7500; neighbours 4 Pr at 2.91 Å, 4 In at 2.91 Å
Volume 75.8 Å³ per formula unit, formation energy -1.56 eV per formula unit
Same arrangement of atoms: LaAgAu2, LiGdAu2

CsHSO4
Space group P2_1/c (No. 14), 28 atoms in the conventional cell
Cell: a = 7.509 Å, b = 7.919 Å, c = 7.799 Å, β = 104.17 °
Cs ×4 at 0.7861 0.8755 0.8167; neighbours 11 O at 3.06–3.70 Å
H ×4 at 0.6409 0.1417 0.5139; neighbours 1 O at 1.00 Å
S ×4 at 0.7516 0.3637 0.7860; neighbours 4 O at 1.44–1.57 Å
O ×4 at 0.6574 0.4448 0.9258; neighbours 1 H at 1.00 Å, 1 S at 1.57 Å, 3 Cs at 3.29–3.70 Å
O ×4 at 0.6091 0.2587 0.6733; neighbours 1 S at 1.47 Å, 2 Cs at 3.13–3.39 Å
O ×4 at 0.8025 0.5072 0.6947; neighbours 1 S at 1.44 Å, 3 Cs at 3.06–3.28 Å
O ×4 at 0.9052 0.2638 0.8823; neighbours 1 S at 1.45 Å, 3 Cs at 3.07–3.21 Å
Volume 112.4 Å³ per formula unit, formation energy -12.39 eV per formula unit

HfPt2In
Space group P4/mmm (No. 123), 4 atoms in the conventional cell
Cell: a = 3.357 Å, c = 6.292 Å
Hf ×1 at 0.5000 0.5000 0.0000; neighbours 8 Pt at 2.79 Å, 2 In at 3.15 Å, 4 Hf at 3.36 Å
In ×1 at 0.5000 0.5000 0.5000; neighbours 8 Pt at 2.91 Å, 2 Hf at 3.15 Å, 4 In at 3.36 Å
Pt ×2 at 0.0000 0.0000 0.2321; neighbours 4 Hf at 2.79 Å, 4 In at 2.91 Å, 6 Pt at 2.92–3.37 Å
Volume 70.9 Å³ per formula unit, formation energy -3.34 eV per formula unit
Same arrangement of atoms: TiFe2Al, TiCo2Sn, MnPd2Sn, RuCoAl2

SrZrO3
Space group I4/mcm (No. 140), 20 atoms in the conventional cell
Cell: a = 5.744 Å, c = 8.323 Å
Sr ×4 at 0.0000 0.5000 0.2500; neighbours 12 O at 2.60–3.25 Å
Zr ×4 at 0.0000 0.0000 0.0000; neighbours 6 O at 2.08 Å
O ×8 at 0.1923 0.6923 0.5000; neighbours 2 Zr at 2.08 Å, 4 Sr at 2.60–3.25 Å
O ×4 at 0.0000 0.0000 0.2500; neighbours 2 Zr at 2.08 Å, 4 Sr at 2.87 Å
Volume 68.7 Å³ per formula unit, formation energy -18.29 eV per formula unit
Same arrangement of atoms: CeAlO3, KMnF3, CsPbBr3, SrRhO3

NaPr9Si6S2O24
Space group P3 (No. 143), 42 atoms in the conventional cell
Cell: a = 9.772 Å, c = 6.870 Å
Na ×1 at 0.6667 0.3333 0.5071; neighbours 9 O at 2.47–2.96 Å
Pr ×3 at 0.9964 0.2466 0.7486; neighbours 6 O at 2.35–2.76 Å, 2 S at 2.92–3.00 Å
Pr ×3 at 0.9923 0.7507 0.2547; neighbours 6 O at 2.32–3.11 Å, 2 S at 2.95–2.98 Å
Pr ×1 at 0.3333 0.6667 0.9999; neighbours 9 O at 2.38–2.70 Å
Pr ×1 at 0.3333 0.6667 0.4978; neighbours 9 O at 2.39–2.71 Å
Pr ×1 at 0.6667 0.3333 0.9960; neighbours 9 O at 2.44–2.70 Å
Si ×3 at 0.3742 0.4056 0.7517; neighbours 4 O at 1.60–1.64 Å
Si ×3 at 0.6177 0.5847 0.2493; neighbours 4 O at 1.62–1.63 Å
S ×1 at 0.0000 0.0000 0.5120; neighbours 6 Pr at 2.92–2.98 Å
S ×1 at 0.0000 0.0000 0.0055; neighbours 6 Pr at 2.95–3.00 Å
O ×3 at 0.4738 0.5998 0.7491; neighbours 1 Si at 1.64 Å, 3 Pr at 2.37–2.49 Å
O ×3 at 0.5227 0.3935 0.2520; neighbours 1 Si at 1.62 Å, 2 Pr at 2.32–2.50 Å, 1 Na at 2.49 Å
O ×3 at 0.2606 0.3639 0.5601; neighbours 1 Si at 1.64 Å, 3 Pr at 2.39–2.71 Å
O ×3 at 0.7293 0.6319 0.0557; neighbours 1 Si at 1.63 Å, 3 Pr at 2.36–2.70 Å
O ×3 at 0.7413 0.6617 0.4277; neighbours 1 Si at 1.62 Å, 2 Pr at 2.35–2.46 Å, 1 Na at 2.96 Å
O ×3 at 0.2586 0.3634 0.9418; neighbours 1 Si at 1.64 Å, 3 Pr at 2.44–2.70 Å
O ×3 at 0.4772 0.3201 0.7554; neighbours 1 Si at 1.60 Å, 2 Pr at 2.44–2.76 Å, 1 Na at 2.47 Å
O ×3 at 0.4967 0.6533 0.2477; neighbours 1 Si at 1.62 Å, 3 Pr at 2.38–3.11 Å
Volume 568.1 Å³ per formula unit, formation energy -146.85 eV per formula unit
Same arrangement of atoms: NaSm9Si6S2O24

Cu9SbAs2S12
Space group I-42m (No. 121), 48 atoms in the conventional cell
Cell: a = 5.293 Å, c = 31.576 Å
Cu ×4 at 0.5000 0.0000 0.2500; neighbours 4 S at 2.28 Å
Cu ×8 at 0.0000 0.5000 0.4136; neighbours 4 S at 2.28 Å
Cu ×4 at 0.0000 0.0000 0.1686; neighbours 4 S at 2.32 Å
Cu ×2 at 0.0000 0.0000 0.5000; neighbours 4 S at 2.31 Å
Sb ×2 at 0.5000 0.5000 0.5000; neighbours 4 S at 2.37 Å
As ×4 at 0.5000 0.5000 0.1679; neighbours 4 S at 2.21 Å
S ×8 at 0.7397 0.2603 0.2088; neighbours 1 As at 2.21 Å, 3 Cu at 2.28–2.33 Å
S ×8 at 0.2419 0.7581 0.3723; neighbours 1 As at 2.21 Å, 3 Cu at 2.28–2.32 Å
S ×8 at 0.2549 0.7451 0.0445; neighbours 3 Cu at 2.29–2.31 Å, 1 Sb at 2.37 Å
Volume 442.3 Å³ per formula unit, formation energy -7.81 eV per formula unit

CrH15P2O14
Space group P-1 (No. 2), 64 atoms in the conventional cell
Cell: a = 6.985 Å, b = 8.780 Å, c = 10.572 Å, α = 68.78 °, β = 88.93 °, γ = 68.49 °
Cr ×2 at 0.2714 0.4162 0.2700; neighbours 6 O at 1.94–1.99 Å
P ×2 at 0.6952 0.1793 0.2193; neighbours 4 O at 1.49–1.58 Å
P ×2 at 0.6924 0.2361 0.4707; neighbours 4 O at 1.50–1.63 Å
H ×2 at 0.9217 0.9698 0.1771; neighbours 1 O at 1.00 Å
H ×2 at 0.9203 0.6137 0.3271; neighbours 1 O at 0.99 Å
H ×2 at 0.1068 0.6206 0.4114; neighbours 1 O at 1.00 Å
H ×2 at 0.9412 0.5825 0.0891; neighbours 1 O at 0.99 Å
H ×2 at 0.9551 0.3855 0.1557; neighbours 1 O at 0.99 Å
H ×2 at 0.0938 0.2321 0.4398; neighbours 1 O at 0.99 Å
H ×2 at 0.2827 0.0953 0.3971; neighbours 1 O at 0.99 Å
H ×2 at 0.2728 0.6405 0.0295; neighbours 1 O at 0.99 Å
H ×2 at 0.2576 0.7342 0.1359; neighbours 1 O at 0.99 Å
H ×2 at 0.1937 0.0263 0.0891; neighbours 1 O at 0.98 Å
H ×2 at 0.2312 0.9135 0.2460; neighbours 1 O at 0.99 Å
H ×2 at 0.4223 0.2342 0.6740; neighbours 1 O at 0.97 Å
H ×2 at 0.3831 0.4130 0.6850; neighbours 1 O at 0.97 Å
H ×2 at 0.6617 0.7721 0.9511; neighbours 1 O at 0.97 Å
H ×2 at 0.6778 0.7833 0.0954; neighbours 1 O at 0.98 Å
O ×2 at 0.4596 0.2511 0.1945; neighbours 1 P at 1.52 Å, 1 Cr at 1.97 Å
O ×2 at 0.7731 0.0048 0.1926; neighbours 1 H at 1.00 Å, 1 P at 1.55 Å
O ×2 at 0.7913 0.3031 0.1363; neighbours 1 P at 1.49 Å
O ×2 at 0.7653 0.1176 0.3774; neighbours 2 P at 1.58–1.63 Å
O ×2 at 0.4987 0.3968 0.3859; neighbours 1 P at 1.53 Å, 1 Cr at 1.94 Å
O ×2 at 0.6511 0.1154 0.6016; neighbours 1 P at 1.51 Å
O ×2 at 0.8654 0.2934 0.4859; neighbours 1 P at 1.50 Å
O ×2 at 0.0720 0.5773 0.3435; neighbours 2 H at 0.99 Å, 1 Cr at 1.96 Å
O ×2 at 0.0368 0.4601 0.1430; neighbours 2 H at 0.99 Å, 1 Cr at 1.97 Å
O ×2 at 0.2305 0.2115 0.4052; neighbours 2 H at 0.99 Å, 1 Cr at 1.96 Å
O ×2 at 0.3117 0.6192 0.1257; neighbours 2 H at 0.99 Å, 1 Cr at 1.99 Å
O ×2 at 0.1665 0.9288 0.1577; neighbours 2 H at 0.98 Å
O ×2 at 0.3392 0.3139 0.7165; neighbours 2 H at 0.97 Å
O ×2 at 0.7470 0.7870 0.0139; neighbours 2 H at 0.97 Å
Volume 278.7 Å³ per formula unit, formation energy -49.01 eV per formula unit

Lu3O2F5
Space group Pnma (No. 62), 40 atoms in the conventional cell
Cell: a = 5.515 Å, b = 16.774 Å, c = 5.242 Å
Lu ×8 at 0.1728 0.5973 0.9618; neighbours 2 O at 2.15 Å, 6 F at 2.16–2.75 Å
Lu ×4 at 0.7619 0.2500 0.4572; neighbours 4 O at 2.21–2.28 Å, 4 F at 2.22–2.43 Å
O ×8 at 0.0382 0.3316 0.2988; neighbours 4 Lu at 2.15–2.28 Å
F ×8 at 0.3818 0.5137 0.7139; neighbours 3 Lu at 2.23–2.32 Å
F ×8 at 0.1642 0.3742 0.8261; neighbours 3 Lu at 2.16–2.43 Å
F ×4 at 0.8898 0.2500 0.8586; neighbours 4 Lu at 2.22–2.75 Å
Volume 121.2 Å³ per formula unit, formation energy -43.04 eV per formula unit